## Relaxed crystal structures (computed, ±5 kJ/mol per atom)

### CrN2O4
Space group P1 (No. 1), 14 atoms in the conventional cell
Cell: a = 5.072 Å, b = 6.177 Å, c = 7.367 Å, α = 75.16 °, β = 85.59 °, γ = 67.37 °
Cr ×1 at 0.0458 0.1456 0.9714
Cr ×1 at 0.1530 0.3913 0.5250
N ×1 at 0.8866 0.8154 0.9321
N ×1 at 0.7155 0.3579 0.9896
N ×1 at 0.1250 0.7234 0.4476
N ×1 at 0.5164 0.1089 0.4497
O ×1 at 0.9366 0.8525 0.0848
O ×1 at 0.9300 0.9675 0.7952
O ×1 at 0.5255 0.4978 0.0511
O ×1 at 0.2469 0.0941 0.1458
O ×1 at 0.9236 0.3584 0.4144
O ×1 at 0.1904 0.3041 0.7599
O ×1 at 0.3505 0.6057 0.3949
O ×1 at 0.5211 0.9246 0.5384
Volume 102.9 Å³ per formula unit, formation energy −275 kJ/mol

### RbMg6C
Space group Amm2 (No. 38), 16 atoms in the conventional cell
Cell: a = 3.392 Å, b = 8.197 Å, c = 14.181 Å
Rb ×2 at 0.0000 0.5000 0.3402
Mg ×4 at 0.0000 0.3329 0.1261
Mg ×2 at 0.0000 0.5000 0.7900
Mg ×4 at 0.5000 0.3324 0.9636
Mg ×2 at 0.5000 0.5000 0.5928
C ×2 at 0.5000 0.5000 0.0977
Volume 197.1 Å³ per formula unit, formation energy 249 kJ/mol

### SbCl6O2
Space group Imm2 (No. 44), 18 atoms in the conventional cell
Cell: a = 6.963 Å, b = 7.776 Å, c = 9.496 Å
Sb ×2 at 0.5000 0.0000 0.5310
Cl ×4 at 0.0000 0.2015 0.0155
Cl ×4 at 0.2404 0.0000 0.6805
Cl ×4 at 0.3129 0.0000 0.3065
O ×4 at 0.5000 0.0777 0.9815
Volume 257.1 Å³ per formula unit, formation energy −369 kJ/mol

### ZnMnF5
Space group C2/c (No. 15), 28 atoms in the conventional cell
Cell: a = 8.585 Å, b = 5.938 Å, c = 7.779 Å, β = 118.63 °
Mn ×4 at 0.0000 0.0000 0.5000
Zn ×4 at 0.5000 0.0261 0.2500
F ×4 at 0.5000 0.6375 0.7500
F ×8 at 0.2596 0.4605 0.8601
F ×8 at 0.9697 0.7022 0.5495
Volume 87.0 Å³ per formula unit, formation energy −1802 kJ/mol